Relaxed crystal structure (computed, ±0.03 eV per atom)

CoPO4F
Space group P-1 (No. 2), 14 atoms in the conventional cell
Cell: a = 4.931 Å, b = 4.987 Å, c = 6.927 Å, α = 108.91 °, β = 105.90 °, γ = 96.58 °
Co ×1; neighbours 2 F at 1.81 Å, 4 O at 1.83–1.85 Å
Co ×1; neighbours 4 O at 1.81–1.86 Å, 2 F at 2.03 Å
P ×2; neighbours 4 O at 1.52–1.56 Å
O ×2; neighbours 1 P at 1.54 Å, 1 Co at 1.83 Å
O ×2; neighbours 1 P at 1.52 Å, 1 Co at 1.85 Å
O ×2; neighbours 1 P at 1.53 Å, 1 Co at 1.86 Å
O ×2; neighbours 1 P at 1.56 Å, 1 Co at 1.81 Å
F ×2; neighbours 2 Co at 1.81–2.03 Å
Volume 75.5 Å³ per formula unit, formation energy -11.94 eV per formula unit